# Polymorphs of Mn6O11F (calculated, ±3 kcal/mol)

a) P1, 169.4 Å³ per formula unit, energy above the lowest 1.8 kcal/mol; a = 4.414 Å, b = 5.296 Å, c = 7.263 Å, α = 86.2 °, β = 89.9 °, γ = 89.1 °
   Mn: 5 to 6 O at 1.78–1.96 Å, 0 to 1 F at 1.95–2.07 Å, 0 to 1 Mn at 2.80 Å
   O: 3 Mn at 1.78–1.96 Å
   F: 3 Mn at 1.95–2.07 Å

b) Cm, 169.5 Å³ per formula unit, energy above the lowest 1.5 kcal/mol; a = 8.506 Å, b = 6.199 Å, c = 6.947 Å, β = 112.3 °
   Mn: 5 to 6 O at 1.78–1.97 Å, 0 to 1 F at 1.95–2.07 Å, 0 to 1 Mn at 2.79 Å
   O: 3 Mn at 1.78–1.97 Å
   F: 3 Mn at 1.95–2.07 Å

c) Amm2, 169.1 Å³ per formula unit, energy above the lowest 0.0 kcal/mol; a = 2.893 Å, b = 6.195 Å, c = 18.869 Å
   Mn: 4 to 6 O at 1.82–1.92 Å, 0 to 2 F at 1.98–2.03 Å
   O: 3 Mn at 1.82–1.92 Å
   F: 3 Mn at 1.98–2.03 Å

d) Amm2, 169.0 Å³ per formula unit, energy above the lowest 2.0 kcal/mol; a = 2.893 Å, b = 18.584 Å, c = 6.284 Å
   Mn: 4 to 6 O at 1.80–1.93 Å, 0 to 2 F at 1.94–1.99 Å
   O: 3 Mn at 1.80–1.93 Å
   F: 3 Mn at 1.94–1.99 Å


# Polymorphs of Mn6O5F7 (±7 meV/atom)

A) P1, 197.4 Å³ per formula unit, energy above the lowest 40 meV/atom
   Mn: 1 to 3 O at 1.79–2.16 Å, 3 to 5 F at 1.91–2.45 Å
   O: 3 Mn at 1.79–2.16 Å
   F: 3 Mn at 1.91–2.45 Å

B) P1, 198.4 Å³ per formula unit, energy above the lowest 0 meV/atom
   Mn: 1 to 4 O at 1.79–2.11 Å, 2 to 5 F at 1.93–2.39 Å
   O: 3 Mn at 1.79–2.11 Å
   F: 3 Mn at 1.93–2.39 Å

C) P1, 198.9 Å³ per formula unit, energy above the lowest 25 meV/atom
   Mn: 1 to 4 O at 1.80–2.21 Å, 1 to 5 F at 1.89–2.58 Å, 0 to 1 Mn at 2.80 Å
   O: 3 Mn at 1.80–2.21 Å
   F: 2 to 3 Mn at 1.89–2.58 Å

D) P1, 200.0 Å³ per formula unit, energy above the lowest 53 meV/atom
   Mn: 2 to 4 F at 1.85–2.55 Å, 2 to 4 O at 1.83–2.43 Å
   O: 3 to 4 Mn at 1.83–2.43 Å
   F: 2 to 4 Mn at 1.85–2.55 Å

E) P1, 195.8 Å³ per formula unit, energy above the lowest 40 meV/atom
   Mn: 2 to 4 O at 1.80–2.11 Å, 2 to 4 F at 1.96–2.42 Å
   O: 3 Mn at 1.80–2.11 Å
   F: 3 Mn at 1.96–2.42 Å

F) P1, 196.0 Å³ per formula unit, energy above the lowest 29 meV/atom
   Mn: 2 to 4 O at 1.81–2.05 Å, 2 to 4 F at 1.90–2.25 Å
   O: 3 Mn at 1.81–2.05 Å
   F: 3 Mn at 1.90–2.25 Å

G) Pm, 200.6 Å³ per formula unit, energy above the lowest 9 meV/atom
   Mn: 2 to 3 O at 1.82–2.13 Å, 3 to 4 F at 1.97–2.20 Å
   O: 3 Mn at 1.82–2.13 Å
   F: 3 Mn at 1.97–2.20 Å

H) P1, 196.1 Å³ per formula unit, energy above the lowest 37 meV/atom
   Mn: 2 to 3 O at 1.81–2.12 Å, 3 to 4 F at 1.90–2.34 Å
   O: 3 Mn at 1.81–2.12 Å
   F: 3 Mn at 1.90–2.34 Å


# Polymorphs of Mn6OF11

1) Amm2, 225.5 Å³ per formula unit, relative energy 25 meV/atom; a = 9.843 Å, b = 6.859 Å, c = 6.681 Å
   Mn: 0 to 1 O at 1.77–2.05 Å, 5 to 6 F at 1.99–2.21 Å
   O: 3 Mn at 1.77–2.05 Å
   F: 3 Mn at 1.99–2.21 Å

2) Cm, 225.7 Å³ per formula unit, relative energy 24 meV/atom; a = 9.349 Å, b = 6.851 Å, c = 7.468 Å, β = 109.3 °
   Mn: 5 to 6 F at 1.99–2.32 Å, 0 to 1 O at 1.76–2.07 Å
   O: 3 Mn at 1.76–2.07 Å
   F: 3 Mn at 1.99–2.32 Å

3) P1, 225.7 Å³ per formula unit, relative energy 24 meV/atom; a = 4.794 Å, b = 5.800 Å, c = 8.122 Å, α = 88.4 °, β = 89.2 °, γ = 88.9 °
   Mn: 0 to 1 O at 1.76–2.07 Å, 5 to 6 F at 1.99–2.30 Å
   O: 3 Mn at 1.76–2.07 Å
   F: 3 Mn at 1.99–2.30 Å

4) P-1, 222.1 Å³ per formula unit, relative energy 0 meV/atom; a = 5.266 Å, b = 5.768 Å, c = 14.627 Å, α = 90.9 °, β = 90.2 °, γ = 90.9 °
   Mn: 0 to 2 O at 1.85–2.05 Å, 4 to 6 F at 1.95–2.27 Å, 0 to 1 Mn at 2.81 Å
   O: 3 Mn at 1.85–2.05 Å
   F: 3 Mn at 1.95–2.27 Å

5) P-1, 222.2 Å³ per formula unit, relative energy 26 meV/atom; a = 4.875 Å, b = 5.734 Å, c = 15.901 Å, α = 90.5 °, β = 91.3 °, γ = 90.5 °
   Mn: 5 to 6 F at 1.97–2.44 Å, 0 to 1 O at 1.77–2.08 Å
   O: 3 Mn at 1.77–2.08 Å
   F: 3 Mn at 1.97–2.44 Å

6) Pc, 219.2 Å³ per formula unit, relative energy 23 meV/atom; a = 4.834 Å, b = 15.982 Å, c = 7.316 Å, β = 129.1 °
   Mn: 4 to 6 F at 1.99–2.22 Å, 0 to 2 O at 1.92–2.11 Å
   O: 3 Mn at 1.92–2.11 Å
   F: 3 Mn at 1.99–2.22 Å


# Polymorphs of Mn7SiO12

A) I4_1/acd, 206.1 Å³ per formula unit, energy above the lowest 0 meV/atom; a = 9.400 Å, c = 18.660 Å
   Mn: 6 to 8 O at 1.86–2.48 Å
   Si: 4 O at 1.62 Å
   O: 3 to 4 Mn at 1.86–2.48 Å, 0 to 1 Si at 1.62 Å

B) Cc, 201.4 Å³ per formula unit, energy above the lowest 153 meV/atom; a = 13.735 Å, b = 15.183 Å, c = 10.249 Å, β = 131.1 °
   Mn: 5 to 7 O at 1.82–2.70 Å
   Si: 4 to 6 O at 1.65–1.91 Å
   O: 2 to 4 Mn at 1.82–2.70 Å, 0 to 1 Si at 1.65–1.91 Å

C) Cc, 206.2 Å³ per formula unit, energy above the lowest 186 meV/atom; a = 13.043 Å, b = 19.106 Å, c = 9.000 Å, β = 132.7 °
   Mn: 4 to 7 O at 1.80–2.65 Å, 0 to 1 Mn at 2.82 Å
   Si: 5 to 6 O at 1.69–1.92 Å
   O: 2 to 4 Mn at 1.80–2.65 Å, 0 to 1 Si at 1.69–1.92 Å


# Polymorphs of Mn7V5O16 (±18 kJ/mol)

A) P-1, 313.0 Å³ per formula unit, energy above the lowest 2.2 kJ/mol
   Mn: 4 to 6 O at 2.01–2.20 Å
   V: 6 O at 1.82–2.07 Å
   O: 1 to 3 V at 1.82–2.07 Å, 1 to 3 Mn at 2.01–2.20 Å

B) Pnnm, 309.7 Å³ per formula unit, energy above the lowest 0.0 kJ/mol
   Mn: 4 to 6 O at 1.95–2.19 Å
   V: 6 O at 1.98–2.03 Å
   O: 1 to 3 Mn at 1.95–2.19 Å, 1 to 3 V at 1.98–2.03 Å


# Polymorphs of Mn8O13F3 (±16 kJ/mol)

1) P1, 231.7 Å³ per formula unit, relative energy 62.2 kJ/mol; a = 4.407 Å, b = 5.428 Å, c = 9.695 Å, α = 89.3 °, β = 89.4 °, γ = 87.5 °
   Mn: 4 to 5 O at 1.78–2.06 Å, 1 to 2 F at 1.94–2.21 Å, 0 to 1 Mn at 2.76–2.81 Å
   O: 3 Mn at 1.78–2.06 Å
   F: 3 Mn at 1.94–2.21 Å
2) P1, 230.4 Å³ per formula unit, relative energy 67.0 kJ/mol; a = 4.393 Å, b = 5.413 Å, c = 9.689 Å, α = 89.9 °, β = 89.4 °, γ = 89.1 °
   Mn: 4 to 5 O at 1.79–2.00 Å, 1 to 2 F at 1.95–2.17 Å, 0 to 1 Mn at 2.81 Å
   O: 3 Mn at 1.79–2.00 Å
   F: 3 Mn at 1.95–2.17 Å
3) P1, 230.2 Å³ per formula unit, relative energy 62.5 kJ/mol; a = 4.853 Å, b = 6.927 Å, c = 6.994 Å, α = 101.8 °, β = 90.3 °, γ = 90.7 °
   Mn: 4 to 5 O at 1.78–2.05 Å, 1 to 2 F at 1.95–2.14 Å, 0 to 2 Mn at 2.82 Å
   O: 3 Mn at 1.78–2.05 Å
   F: 3 Mn at 1.95–2.14 Å
4) P1, 236.0 Å³ per formula unit, relative energy 0.0 kJ/mol; a = 4.511 Å, b = 5.804 Å, c = 9.032 Å, α = 89.8 °, β = 86.2 °, γ = 89.8 °
   Mn: 4 to 6 O at 1.80–2.12 Å, 0 to 2 F at 1.94–2.32 Å, 0 to 1 Mn at 2.79 Å
   O: 3 Mn at 1.80–2.12 Å
   F: 3 Mn at 1.94–2.32 Å
5) P1, 230.4 Å³ per formula unit, relative energy 73.5 kJ/mol; a = 4.389 Å, b = 4.845 Å, c = 10.840 Å, α = 89.7 °, β = 89.4 °, γ = 88.6 °
   Mn: 4 to 5 O at 1.79–2.03 Å, 1 to 2 F at 1.96–2.21 Å, 0 to 2 Mn at 2.78–2.81 Å
   O: 3 Mn at 1.79–2.03 Å
   F: 3 Mn at 1.96–2.21 Å
6) P1, 230.8 Å³ per formula unit, relative energy 68.6 kJ/mol; a = 4.857 Å, b = 5.408 Å, c = 8.789 Å, α = 90.6 °, β = 90.6 °, γ = 90.3 °
   Mn: 4 to 6 O at 1.78–2.01 Å, 0 to 2 F at 1.91–2.14 Å, 0 to 2 Mn at 2.80 Å
   O: 3 Mn at 1.78–2.01 Å
   F: 3 Mn at 1.91–2.14 Å
7) P1, 230.8 Å³ per formula unit, relative energy 57.8 kJ/mol; a = 4.852 Å, b = 6.923 Å, c = 7.023 Å, α = 101.9 °, β = 90.4 °, γ = 90.6 °
   Mn: 4 to 5 O at 1.79–2.03 Å, 1 to 2 F at 1.96–2.15 Å, 0 to 2 Mn at 2.81 Å
   O: 3 Mn at 1.79–2.03 Å
   F: 3 Mn at 1.96–2.15 Å
8) P1, 229.6 Å³ per formula unit, relative energy 69.8 kJ/mol; a = 4.386 Å, b = 5.381 Å, c = 9.731 Å, α = 89.7 °, β = 89.6 °, γ = 88.8 °
   Mn: 4 to 6 O at 1.79–1.99 Å, 0 to 2 F at 1.91–2.13 Å
   O: 3 Mn at 1.79–1.99 Å
   F: 3 Mn at 1.91–2.13 Å